# Relaxed crystal structure (computed, ±0.7 kcal/mol per atom)

Ba2MgCo4Tb2O11
Space group P1 (No. 1), 20 atoms in the conventional cell
Cell: a = 3.367 Å, b = 8.115 Å, c = 9.649 Å, α = 82.68 °, β = 89.96 °, γ = 89.99 °
Ba ×1 at 0.4960 0.8618 0.8102
Ba ×1 at 0.4987 0.1198 0.2186
Tb ×1 at 0.5004 0.5288 0.3153
Tb ×1 at 0.4998 0.4759 0.6800
Mg ×1 at 0.0654 0.4909 0.0036
Co ×1 at 0.9833 0.7823 0.0986
Co ×1 at 0.9818 0.2103 0.8994
Co ×1 at 0.9994 0.1941 0.5186
Co ×1 at 0.9999 0.7802 0.4809
O ×1 at 0.0023 0.6011 0.8040
O ×1 at 0.0037 0.3901 0.2075
O ×1 at 0.9993 0.7388 0.2922
O ×1 at 0.9983 0.2501 0.7010
O ×1 at 0.4999 0.7636 0.5746
O ×1 at 0.4998 0.2834 0.4583
O ×1 at 0.4877 0.6606 0.0624
O ×1 at 0.4872 0.3270 0.9407
O ×1 at 0.9969 0.9942 0.9971
O ×1 at 0.0005 0.5365 0.5074
O ×1 at 0.9996 0.0104 0.4298
Volume 261.5 Å³ per formula unit, formation energy -1076 kcal/mol


# Relaxed crystal structures (±0.03 eV/atom)

### Ba2MgCo4Tb2O11
Space group Pmmm (No. 47), 20 atoms in the conventional cell
Cell: a = 3.784 Å, b = 7.490 Å, c = 8.678 Å
Ba ×2 at 0.5000 0.5000 0.3094; neighbours 12 O at 2.51–3.30 Å
Tb ×2 at 0.5000 0.0000 0.7706; neighbours 10 O at 2.42–2.75 Å
Mg ×1 at 0.5000 0.5000 0.0000; neighbours 4 O at 1.89–1.93 Å
Co ×2 at 0.0000 0.7865 0.5000; neighbours 5 O at 1.90–2.15 Å
Co ×2 at 0.0000 0.2379 0.0000; neighbours 6 O at 1.78–2.32 Å
O ×4 at 0.0000 0.8027 0.2647; neighbours 2 Co at 2.05–2.32 Å, 2 Tb at 2.42 Å, 2 Ba at 2.98 Å
O ×2 at 0.5000 0.7573 0.0000; neighbours 2 Co at 1.89 Å, 1 Mg at 1.93 Å, 2 Tb at 2.70 Å, 2 Ba at 3.30 Å
O ×2 at 0.5000 0.8116 0.5000; neighbours 2 Co at 1.90 Å, 2 Tb at 2.74 Å, 2 Ba at 2.86 Å
O ×1 at 0.0000 0.5000 0.5000; neighbours 2 Co at 2.15 Å, 4 Ba at 2.51 Å
O ×1 at 0.0000 0.0000 0.0000; neighbours 2 Co at 1.78 Å, 4 Tb at 2.75 Å
O ×1 at 0.0000 0.5000 0.0000; neighbours 2 Mg at 1.89 Å, 2 Co at 1.96 Å, 4 Ba at 3.28 Å
Volume 245.9 Å³ per formula unit, formation energy -2.180 eV/atom

### Ba2MgCoWO6
Space group Cm (No. 8), 22 atoms in the conventional cell
Cell: a = 10.105 Å, b = 5.834 Å, c = 6.349 Å, β = 122.30 °
Ba ×2 at 0.2350 0.5000 0.2311; neighbours 12 O at 2.75–3.62 Å
Ba ×2 at 0.7933 0.5000 0.8468; neighbours 12 O at 2.76–3.61 Å
Mg ×2 at 0.5636 0.5000 0.2289; neighbours 3 O at 1.91 Å
Co ×2 at 0.4414 0.5000 0.7746; neighbours 3 O at 1.84–1.87 Å
W ×2 at 0.5159 0.0000 0.5445; neighbours 6 O at 1.90–1.99 Å
O ×2 at 0.7346 0.0000 0.6785; neighbours 1 Co at 1.84 Å, 1 W at 1.90 Å, 4 Ba at 2.84–3.51 Å
O ×4 at 0.4784 0.2333 0.2895; neighbours 1 Mg at 1.91 Å, 1 W at 1.99 Å, 4 Ba at 2.76–3.61 Å
O ×4 at 0.5471 0.2309 0.7919; neighbours 1 Co at 1.87 Å, 1 W at 1.96 Å, 4 Ba at 2.75–3.62 Å
O ×2 at 0.2869 0.0000 0.4063; neighbours 1 Mg at 1.91 Å, 1 W at 1.99 Å, 4 Ba at 2.76–3.59 Å
Volume 158.2 Å³ per formula unit, formation energy -2.361 eV/atom

### BaCoNdMnO6
Space group Cm (No. 8), 40 atoms in the conventional cell
Cell: a = 7.581 Å, b = 7.791 Å, c = 7.739 Å, β = 90.06 °
Ba ×4 at 0.4994 0.2530 0.0048; neighbours 12 O at 2.65–3.08 Å
Nd ×4 at 0.5003 0.2574 0.4949; neighbours 12 O at 2.47–2.98 Å
Mn ×2 at 0.2490 0.0000 0.7456; neighbours 6 O at 1.85–1.96 Å
Mn ×2 at 0.7489 0.0000 0.7479; neighbours 6 O at 1.89–1.95 Å
Co ×2 at 0.7501 0.0000 0.2592; neighbours 6 O at 1.90–2.08 Å
Co ×2 at 0.2507 0.0000 0.2509; neighbours 6 O at 1.90–2.05 Å
O ×2 at 0.7326 0.0000 0.9913; neighbours 1 Mn at 1.89 Å, 1 Co at 2.08 Å, 4 Ba at 2.65–2.79 Å
O ×2 at 0.2666 0.0000 0.9866; neighbours 1 Mn at 1.87 Å, 1 Co at 2.05 Å, 4 Ba at 2.65–2.80 Å
O ×2 at 0.5003 0.0000 0.2930; neighbours 2 Co at 1.91 Å, 2 Nd at 2.54 Å, 2 Ba at 2.98 Å
O ×2 at 0.5003 0.0000 0.6997; neighbours 2 Mn at 1.92–1.94 Å, 2 Nd at 2.56 Å, 2 Ba at 3.08 Å
O ×2 at 0.0004 0.0000 0.2478; neighbours 2 Co at 1.90 Å, 2 Nd at 2.69 Å, 2 Ba at 2.69 Å
O ×2 at 0.9988 0.0000 0.7579; neighbours 2 Mn at 1.90 Å, 2 Ba at 2.71 Å, 2 Nd at 2.78 Å
O ×4 at 0.7497 0.7577 0.2808; neighbours 2 Co at 1.90–2.02 Å, 2 Nd at 2.52 Å, 2 Ba at 2.86 Å
O ×4 at 0.7492 0.2493 0.7239; neighbours 2 Mn at 1.95 Å, 2 Nd at 2.59 Å, 2 Ba at 2.88 Å
O ×2 at 0.7917 0.0000 0.5032; neighbours 1 Co at 1.91 Å, 1 Mn at 1.92 Å, 4 Nd at 2.47–2.98 Å
O ×2 at 0.2136 0.0000 0.5084; neighbours 1 Mn at 1.85 Å, 1 Co at 2.01 Å, 4 Nd at 2.49–2.96 Å
Volume 114.3 Å³ per formula unit, formation energy -2.502 eV/atom